# Crystal structures (computed, ±0.7 kcal/mol per atom)

PbMo2P2O12
Space group P2_1/c (No. 14), 68 atoms in the conventional cell
Cell: a = 6.327 Å, b = 12.248 Å, c = 11.722 Å, β = 92.65 °
Mo ×4; neighbours 6 O at 1.70–2.12 Å
Mo ×4; neighbours 6 O at 1.69–2.25 Å
P ×4; neighbours 4 O at 1.52–1.54 Å
P ×4; neighbours 4 O at 1.51–1.54 Å
Pb ×4; neighbours 8 O at 2.45–2.90 Å
O ×4; neighbours 1 Mo at 1.70 Å, 1 Pb at 2.66 Å
O ×4; neighbours 1 P at 1.54 Å, 1 Mo at 1.94 Å
O ×4; neighbours 1 P at 1.51 Å, 1 Mo at 2.12 Å
O ×4; neighbours 1 P at 1.53 Å, 1 Mo at 2.03 Å
O ×4; neighbours 1 Mo at 1.71 Å, 1 Pb at 2.64 Å
O ×4; neighbours 1 Mo at 1.69 Å, 1 Pb at 2.81 Å
O ×4; neighbours 1 P at 1.52 Å, 1 Mo at 2.12 Å, 1 Pb at 2.77 Å
O ×4; neighbours 1 P at 1.53 Å, 1 Mo at 1.98 Å
O ×4; neighbours 1 Mo at 1.71 Å, 1 Pb at 2.54 Å
O ×4; neighbours 1 P at 1.54 Å, 1 Mo at 2.13 Å, 1 Pb at 2.52 Å
O ×4; neighbours 1 P at 1.54 Å, 1 Mo at 2.03 Å, 1 Pb at 2.90 Å
O ×4; neighbours 1 P at 1.54 Å, 1 Mo at 2.25 Å, 1 Pb at 2.45 Å
Volume 226.9 Å³ per formula unit, formation energy -841 kcal/mol

---

Er2Zr2O7
Space group Fd-3m (No. 227), 88 atoms in the conventional cell
Cell: a = 10.415 Å
Er ×16; neighbours 8 O at 2.25–2.47 Å
Zr ×16; neighbours 6 O at 2.07 Å
O ×48; neighbours 2 Zr at 2.07 Å, 2 Er at 2.47 Å
O ×8; neighbours 4 Er at 2.25 Å
Volume 141.2 Å³ per formula unit, formation energy -972 kcal/mol
Same arrangement of atoms: Ca2Ru2O7, Sc2Si2O7, La2Pt2O7, Mn2In2O7